Relaxed crystal structures (computed, ±0.07 eV/atom)

Na2LaInP2SO12
Space group P1 (No. 1), 114 atoms in the conventional cell
Cell: a = 8.881 Å, b = 8.948 Å, c = 22.476 Å, α = 89.59 °, β = 88.99 °, γ = 60.82 °
Na: neighbours 6 to 9 O at 2.16–3.04 Å
La: neighbours 7 to 9 O at 2.29–3.41 Å
In: neighbours 6 O at 2.03–2.39 Å
P: neighbours 4 O at 1.51–1.57 Å
S: neighbours 4 O at 1.45–1.50 Å
O: neighbours 0 to 1 S at 1.45–1.50 Å, 0 to 1 In at 2.03–2.39 Å, 0 to 1 P at 1.51–1.57 Å, 0 to 3 Na at 2.16–3.04 Å, 0 to 2 La at 2.29–3.41 Å
Volume 259.9 Å³ per formula unit, formation energy -2.519 eV/atom

Mg6CdVO8
Space group P4/mmm (No. 123), 16 atoms in the conventional cell
Cell: a = 4.303 Å, c = 8.557 Å
Mg ×1 at 0.5000 0.5000 0.5000; neighbours 6 O at 2.10–2.15 Å
Mg ×1 at 0.0000 0.0000 0.5000; neighbours 6 O at 2.00–2.15 Å
Mg ×4 at 0.5000 0.0000 0.2567; neighbours 6 O at 2.08–2.20 Å
V ×1 at 0.5000 0.5000 0.0000; neighbours 6 O at 2.15–2.17 Å
Cd ×1 at 0.0000 0.0000 0.0000; neighbours 6 O at 2.15–2.27 Å
O ×2 at 0.5000 0.5000 0.2541; neighbours 5 Mg at 2.10–2.15 Å, 1 V at 2.17 Å
O ×2 at 0.0000 0.0000 0.2657; neighbours 5 Mg at 2.00–2.15 Å, 1 Cd at 2.27 Å
O ×2 at 0.5000 0.0000 0.0000; neighbours 2 V at 2.15 Å, 2 Cd at 2.15 Å, 2 Mg at 2.20 Å
O ×2 at 0.5000 0.0000 0.5000; neighbours 6 Mg at 2.08–2.15 Å
Volume 158.4 Å³ per formula unit, formation energy -2.700 eV/atom

Ir2Si
Space group Pnma (No. 62), 12 atoms in the conventional cell
Cell: a = 5.271 Å, b = 3.977 Å, c = 7.613 Å
Si ×4 at 0.2942 0.7500 0.8991; neighbours 10 Ir at 2.40–2.88 Å
Ir ×4 at 0.8399 0.7500 0.9258; neighbours 5 Si at 2.40–2.88 Å, 8 Ir at 2.77–2.93 Å
Ir ×4 at 0.9763 0.7500 0.2989; neighbours 5 Si at 2.45–2.87 Å, 8 Ir at 2.74–2.93 Å
Volume 39.9 Å³ per formula unit, formation energy -0.430 eV/atom

ThRhGa
Space group P-62m (No. 189), 9 atoms in the conventional cell
Cell: a = 7.189 Å, c = 4.023 Å
Th ×3 at 0.0000 0.4146 0.5000; neighbours 6 Rh at 2.95–4.21 Å, 6 Ga at 3.21–3.28 Å, 6 Th at 3.75–4.02 Å
Ga ×3 at 0.0000 0.7622 0.0000; neighbours 4 Rh at 2.64–2.80 Å, 2 Ga at 2.96 Å, 6 Th at 3.21–3.28 Å
Rh ×2 at 0.3333 0.6667 0.0000; neighbours 3 Ga at 2.80 Å, 6 Th at 2.95 Å
Rh ×1 at 0.0000 0.0000 0.5000; neighbours 6 Ga at 2.64 Å, 6 Th at 2.98–4.21 Å
Volume 60.0 Å³ per formula unit, formation energy -0.937 eV/atom